Isostructural MLuZn2, M = Pm, Sm, Dy and Ho, Fm-3m (No. 225) (calculated, ±0.05 eV per atom)

compound  a (Å)  M–Zn distance (Å)  energy of formation (eV per formula unit)
PmLuZn2   7.103  3.08               -1.35
SmLuZn2   7.085  3.07               -1.35
DyLuZn2   7.015  3.04               -1.42
HoLuZn2   6.999  3.03               -1.44

* * *

Relaxed crystal structures (±0.05 eV/atom)

### LuZr
Space group P-6m2 (No. 187), 2 atoms in the conventional cell
Cell: a = 3.352 Å, c = 5.279 Å
Lu ×1 at 0.0000 0.0000 0.5000; neighbours 6 Zr at 3.27 Å, 6 Lu at 3.35 Å
Zr ×1 at 0.3333 0.6667 0.0000; neighbours 6 Lu at 3.27 Å, 6 Zr at 3.35 Å
Volume 51.4 Å³ per formula unit, formation energy 0.053 eV/atom

### TbFe6Ga6
Space group Immm (No. 71), 26 atoms in the conventional cell
Cell: a = 5.021 Å, b = 8.492 Å, c = 8.643 Å
Tb ×2 at 0.5000 0.5000 0.5000; neighbours 8 Ga at 2.84–2.98 Å, 12 Fe at 3.25–3.28 Å
Ga ×4 at 0.5000 0.0000 0.8147; neighbours 6 Fe at 2.53–2.61 Å, 2 Ga at 2.86 Å, 2 Tb at 2.98 Å
Ga ×4 at 0.0000 0.0000 0.6552; neighbours 6 Fe at 2.57–2.60 Å, 3 Ga at 2.68–2.86 Å, 1 Tb at 2.98 Å
Ga ×4 at 0.5000 0.8347 0.5000; neighbours 6 Fe at 2.60–2.63 Å, 1 Ga at 2.81 Å, 1 Tb at 2.84 Å
Fe ×4 at 0.0000 0.2576 0.5000; neighbours 4 Fe at 2.50 Å, 6 Ga at 2.57–2.63 Å, 2 Tb at 3.25 Å
Fe ×8 at 0.7500 0.7500 0.2500; neighbours 4 Fe at 2.50 Å, 6 Ga at 2.53–2.60 Å, 2 Tb at 3.28 Å
Volume 184.3 Å³ per formula unit, formation energy -0.322 eV/atom

### Co2OF3
Space group Amm2 (No. 38), 60 atoms in the conventional cell
Cell: a = 15.491 Å, b = 6.690 Å, c = 6.336 Å
Co ×4 at 0.1998 0.5000 0.5373; neighbours 1 O at 1.73 Å, 5 F at 1.99–2.03 Å
Co ×2 at 0.0000 0.5000 0.4677; neighbours 1 O at 1.73 Å, 5 F at 1.99–2.03 Å
Co ×4 at 0.6003 0.5000 0.4675; neighbours 1 O at 1.73 Å, 5 F at 1.99–2.03 Å
Co ×4 at 0.1000 0.5000 0.0025; neighbours 2 O at 1.97 Å, 4 F at 2.05–2.09 Å
Co ×4 at 0.7001 0.5000 0.0023; neighbours 2 O at 1.96 Å, 4 F at 2.05–2.10 Å
Co ×2 at 0.5000 0.5000 0.0017; neighbours 2 O at 1.98 Å, 4 F at 2.05–2.07 Å
O ×2 at 0.0000 0.5000 0.1942; neighbours 3 Co at 1.73–1.97 Å
O ×4 at 0.6006 0.5000 0.1939; neighbours 3 Co at 1.73–1.98 Å
O ×4 at 0.2000 0.5000 0.8109; neighbours 3 Co at 1.73–1.97 Å
F ×8 at 0.1000 0.8070 0.0025; neighbours 3 Co at 2.03–2.05 Å
F ×8 at 0.7002 0.8069 0.0031; neighbours 3 Co at 2.03–2.05 Å
F ×4 at 0.5000 0.8068 0.9962; neighbours 3 Co at 2.03–2.05 Å
F ×4 at 0.1999 0.5000 0.2236; neighbours 3 Co at 1.99–2.09 Å
F ×2 at 0.0000 0.5000 0.7815; neighbours 3 Co at 1.99–2.09 Å
F ×4 at 0.5991 0.5000 0.7819; neighbours 3 Co at 1.99–2.10 Å
Volume 65.7 Å³ per formula unit, formation energy -1.914 eV/atom

### K2HgYF6
Space group Fm-3m (No. 225), 40 atoms in the conventional cell
Cell: a = 9.255 Å
K ×8 at 0.2500 0.2500 0.2500; neighbours 12 F at 3.28 Å
Y ×4 at 0.5000 0.0000 0.0000; neighbours 6 F at 2.15 Å
Hg ×4 at 0.0000 0.0000 0.0000; neighbours 6 F at 2.48 Å
F ×24 at 0.7318 0.0000 0.0000; neighbours 1 Y at 2.15 Å, 1 Hg at 2.48 Å, 4 K at 3.28 Å
Volume 198.2 Å³ per formula unit, formation energy -2.947 eV/atom